Crystal structures (computed, ±0.03 eV per atom)

### MgSnAs2O7
Space group P2_1/c (No. 14), 44 atoms in the conventional cell
Cell: a = 7.425 Å, b = 9.249 Å, c = 9.552 Å, β = 116.49 °
Mg ×4 at 0.7842 0.0752 0.3879; neighbours 6 O at 2.01–2.29 Å
Sn ×4 at 0.2815 0.9628 0.1165; neighbours 6 O at 2.20–2.76 Å
As ×4 at 0.9379 0.7753 0.2562; neighbours 4 O at 1.65–1.74 Å
As ×4 at 0.5048 0.7572 0.4450; neighbours 4 O at 1.64–1.75 Å
O ×4 at 0.3628 0.7900 0.5330; neighbours 1 As at 1.64 Å, 1 Mg at 2.01 Å, 1 Sn at 2.63 Å
O ×4 at 0.8879 0.6180 0.3138; neighbours 1 As at 1.65 Å, 1 Sn at 2.20 Å
O ×4 at 0.9694 0.9126 0.3799; neighbours 1 As at 1.68 Å, 2 Mg at 2.06–2.16 Å
O ×4 at 0.7253 0.8222 0.0860; neighbours 2 As at 1.74 Å, 1 Sn at 2.76 Å
O ×4 at 0.4435 0.8918 0.8326; neighbours 1 As at 1.68 Å, 1 Mg at 2.05 Å, 1 Sn at 2.31 Å
O ×4 at 0.1143 0.7365 0.6938; neighbours 1 As at 1.67 Å, 1 Mg at 2.18 Å, 1 Sn at 2.51 Å
O ×4 at 0.5496 0.5981 0.8602; neighbours 1 As at 1.67 Å, 1 Mg at 2.29 Å, 1 Sn at 2.36 Å
Volume 146.8 Å³ per formula unit, formation energy -19.71 eV per formula unit

### Mg3Ti3As4O16
Space group Pc (No. 7), 52 atoms in the conventional cell
Cell: a = 7.418 Å, b = 4.927 Å, c = 17.011 Å, β = 106.21 °
Mg ×2 at 0.6127 0.3800 0.2050; neighbours 6 O at 1.99–2.26 Å
Mg ×2 at 0.3817 0.8850 0.2943; neighbours 6 O at 2.05–2.24 Å
Mg ×2 at 0.0110 0.8239 0.4918; neighbours 5 O at 1.93–2.33 Å
Ti ×2 at 0.7696 0.1237 0.6194; neighbours 6 O at 1.80–2.07 Å
Ti ×2 at 0.2276 0.3830 0.3829; neighbours 6 O at 1.98–2.15 Å
Ti ×2 at 0.4961 0.7554 0.4966; neighbours 6 O at 1.87–2.22 Å
As ×2 at 0.9307 0.8287 0.3222; neighbours 4 O at 1.67–1.71 Å
As ×2 at 0.6370 0.2901 0.4009; neighbours 3 O at 1.73–1.92 Å
As ×2 at 0.3631 0.7809 0.0964; neighbours 3 O at 1.72–1.91 Å
As ×2 at 0.0665 0.6604 0.6782; neighbours 4 O at 1.66–1.72 Å
O ×2 at 0.2240 0.2467 0.2655; neighbours 1 As at 1.68 Å, 1 Ti at 2.10 Å, 1 Mg at 2.11 Å
O ×2 at 0.2477 0.3637 0.9750; neighbours 2 Ti at 1.87–1.98 Å, 1 Mg at 2.07 Å
O ×2 at 0.6026 0.1640 0.3026; neighbours 1 As at 1.73 Å, 2 Mg at 1.99–2.11 Å
O ×2 at 0.8664 0.1976 0.1920; neighbours 1 As at 1.72 Å, 1 Ti at 2.01 Å, 1 Mg at 2.15 Å
O ×2 at 0.3900 0.3410 0.6939; neighbours 1 As at 1.72 Å, 2 Mg at 2.05–2.12 Å
O ×2 at 0.4856 0.4158 0.8832; neighbours 1 As at 1.81 Å, 2 Ti at 2.09–2.15 Å, 1 Mg at 2.10 Å
O ×2 at 0.8698 0.3647 0.8916; neighbours 1 As at 1.67 Å, 1 Mg at 1.97 Å
O ×2 at 0.7638 0.2508 0.7350; neighbours 1 As at 1.69 Å, 1 Ti at 2.07 Å, 1 Mg at 2.12 Å
O ×2 at 0.5210 0.0706 0.1153; neighbours 1 As at 1.82 Å, 2 Ti at 2.06–2.15 Å, 1 Mg at 2.13 Å
O ×2 at 0.4261 0.0922 0.4153; neighbours 1 As at 1.92 Å, 2 Ti at 2.02–2.13 Å, 1 Mg at 2.24 Å
O ×2 at 0.1383 0.1742 0.1076; neighbours 1 As at 1.66 Å, 1 Mg at 1.93 Å
O ×2 at 0.9867 0.3537 0.6348; neighbours 1 As at 1.71 Å, 1 Ti at 1.93 Å
O ×2 at 0.0097 0.8929 0.8821; neighbours 1 As at 1.71 Å, 1 Ti at 2.11 Å, 1 Mg at 2.33 Å
O ×2 at 0.5776 0.5901 0.0834; neighbours 1 As at 1.91 Å, 2 Ti at 1.98–2.22 Å, 1 Mg at 2.26 Å
O ×2 at 0.7654 0.0765 0.0301; neighbours 2 Ti at 1.80–2.09 Å, 1 Mg at 2.16 Å
O ×2 at 0.1297 0.2946 0.8051; neighbours 1 As at 1.70 Å, 1 Ti at 2.06 Å, 1 Mg at 2.12 Å
Volume 298.5 Å³ per formula unit, formation energy -60.40 eV per formula unit

### MgTiAs2O7
Space group P2_1/c (No. 14), 44 atoms in the conventional cell
Cell: a = 8.430 Å, b = 8.335 Å, c = 10.579 Å, β = 125.66 °
Mg ×4 at 0.3367 0.1215 0.3769; neighbours 5 O at 1.97–2.07 Å
Ti ×4 at 0.8505 0.9925 0.1965; neighbours 5 O at 1.68–2.77 Å
As ×4 at 0.4288 0.7748 0.2595; neighbours 4 O at 1.64–1.73 Å
As ×4 at 0.0057 0.7222 0.4684; neighbours 3 O at 1.76–1.86 Å
O ×4 at 0.7286 0.6627 0.5774; neighbours 1 Ti at 1.68 Å, 1 Mg at 2.02 Å
O ×4 at 0.3074 0.6232 0.2729; neighbours 1 As at 1.68 Å, 1 Ti at 1.89 Å
O ×4 at 0.4697 0.9138 0.3891; neighbours 1 As at 1.67 Å, 2 Mg at 2.03–2.04 Å
O ×4 at 0.2643 0.8430 0.0715; neighbours 2 As at 1.73–1.86 Å, 1 Ti at 2.77 Å
O ×4 at 0.9478 0.9126 0.8159; neighbours 1 As at 1.79 Å, 1 Ti at 1.95 Å, 1 Mg at 2.07 Å
O ×4 at 0.6240 0.7743 0.7698; neighbours 1 As at 1.64 Å, 1 Mg at 1.97 Å
O ×4 at 0.0261 0.6016 0.8866; neighbours 1 As at 1.76 Å, 1 Ti at 1.84 Å
Volume 151.0 Å³ per formula unit, formation energy -24.32 eV per formula unit

### MgTiAsO5
Space group P2_12_12_1 (No. 19), 32 atoms in the conventional cell
Cell: a = 6.134 Å, b = 8.182 Å, c = 8.359 Å
Mg ×4 at 0.6346 0.3382 0.6789; neighbours 4 O at 1.92–2.08 Å
Ti ×4 at 0.7689 0.2503 0.0114; neighbours 6 O at 1.86–2.17 Å
As ×4 at 0.9920 0.5788 0.8148; neighbours 4 O at 1.66–1.70 Å
O ×4 at 0.0128 0.3869 0.8881; neighbours 1 As at 1.69 Å, 2 Ti at 2.11–2.13 Å
O ×4 at 0.9531 0.7101 0.9630; neighbours 1 As at 1.66 Å, 1 Mg at 1.92 Å
O ×4 at 0.2235 0.6313 0.7211; neighbours 1 As at 1.68 Å, 1 Mg at 2.08 Å, 1 Ti at 2.17 Å
O ×4 at 0.7806 0.5641 0.6849; neighbours 1 As at 1.70 Å, 1 Mg at 2.05 Å, 1 Ti at 2.12 Å
O ×4 at 0.5113 0.3456 0.8934; neighbours 2 Ti at 1.86–2.02 Å, 1 Mg at 1.95 Å
Volume 104.9 Å³ per formula unit, formation energy -19.25 eV per formula unit